Relaxed crystal structures (calculated, ±0.03 eV per atom)

Pd2BiO4
Space group P-1 (No. 2), 14 atoms in the conventional cell
Cell: a = 5.838 Å, b = 6.055 Å, c = 6.270 Å, α = 75.37 °, β = 84.59 °, γ = 61.89 °
Bi ×2; neighbours 5 O at 2.18–2.39 Å, 1 Pd at 2.69 Å
Pd ×1; neighbours 4 O at 1.99 Å
Pd ×1; neighbours 4 O at 1.98–2.18 Å
Pd ×1; neighbours 4 O at 2.01–2.23 Å
Pd ×1; neighbours 2 O at 2.12 Å, 2 Bi at 2.69 Å
O ×2; neighbours 3 Pd at 1.99–2.12 Å, 1 Bi at 2.33 Å
O ×2; neighbours 2 Pd at 2.18–2.23 Å, 2 Bi at 2.18–2.32 Å
O ×2; neighbours 1 O at 1.44 Å, 2 Bi at 2.27–2.39 Å
O ×2; neighbours 1 O at 1.44 Å, 2 Pd at 1.98 Å
Volume 94.5 Å³ per formula unit, formation energy -2.47 eV per formula unit

Hg2F2
Space group I4/mmm (No. 139), 8 atoms in the conventional cell
Cell: a = 3.628 Å, c = 10.886 Å
Hg ×4; neighbours 1 F at 2.12 Å, 1 Hg at 2.51 Å
F ×4; neighbours 1 Hg at 2.12 Å
Volume 71.6 Å³ per formula unit, formation energy -5.06 eV per formula unit

---

Relaxed crystal structures (±1.2 kcal/mol per atom)

NaScSnO4
Space group Pmc2_1 (No. 26), 28 atoms in the conventional cell
Cell: a = 3.127 Å, b = 11.130 Å, c = 9.440 Å
Na ×2; neighbours 8 O at 2.45–2.73 Å
Na ×2; neighbours 8 O at 2.43–2.83 Å
Sc ×2; neighbours 6 O at 2.10–2.16 Å
Sc ×2; neighbours 6 O at 2.08–2.17 Å
Sn ×2; neighbours 6 O at 2.03–2.09 Å
Sn ×2; neighbours 6 O at 2.04–2.09 Å
O ×2; neighbours 2 Sn at 2.09 Å, 1 Sc at 2.13 Å, 2 Na at 2.76 Å
O ×2; neighbours 1 Sn at 2.04 Å, 2 Sc at 2.11 Å, 2 Na at 2.70 Å
O ×2; neighbours 2 Sn at 2.09 Å, 1 Sc at 2.17 Å, 2 Na at 2.43 Å
O ×2; neighbours 1 Sn at 2.07 Å, 2 Sc at 2.11 Å, 2 Na at 2.45 Å
O ×2; neighbours 2 Sn at 2.09 Å, 1 Sc at 2.16 Å, 2 Na at 2.43 Å
O ×2; neighbours 1 Sn at 2.04 Å, 2 Sc at 2.12 Å, 2 Na at 2.46 Å
O ×2; neighbours 2 Sn at 2.06 Å, 1 Sc at 2.10 Å, 2 Na at 2.61–2.73 Å
O ×2; neighbours 1 Sn at 2.03 Å, 2 Sc at 2.08 Å, 2 Na at 2.47–2.83 Å
Volume 82.1 Å³ per formula unit, formation energy -439 kcal/mol

ZnH10C2N2Se4
Space group Pna2_1 (No. 33), 152 atoms in the conventional cell
Cell: a = 11.689 Å, b = 15.076 Å, c = 11.164 Å
Zn ×4; neighbours 2 N at 2.05–2.07 Å, 2 Se at 2.41–2.44 Å
Zn ×4; neighbours 2 N at 2.05–2.07 Å, 2 Se at 2.41–2.43 Å
H ×4; neighbours 1 N at 1.02 Å
H ×4; neighbours 1 N at 1.02 Å
H ×4; neighbours 1 N at 1.02 Å
H ×4; neighbours 1 N at 1.02 Å
H ×4; neighbours 1 N at 1.02 Å
H ×4; neighbours 1 N at 1.02 Å
H ×4; neighbours 1 N at 1.02 Å
H ×4; neighbours 1 N at 1.02 Å
H ×4; neighbours 1 C at 1.09 Å
H ×4; neighbours 1 C at 1.09 Å
H ×4; neighbours 1 C at 1.09 Å
H ×4; neighbours 1 C at 1.09 Å
H ×4; neighbours 1 C at 1.09 Å
H ×4; neighbours 1 C at 1.09 Å
H ×4; neighbours 1 C at 1.09 Å
H ×4; neighbours 1 C at 1.09 Å
H ×4; neighbours 1 C at 1.09 Å
H ×4; neighbours 1 C at 1.09 Å
H ×4; neighbours 1 C at 1.09 Å
H ×4; neighbours 1 C at 1.09 Å
C ×4; neighbours 3 H at 1.09 Å, 1 N at 1.47 Å
C ×4; neighbours 3 H at 1.09 Å, 1 N at 1.48 Å
C ×4; neighbours 3 H at 1.09 Å, 1 N at 1.47 Å
C ×4; neighbours 3 H at 1.09 Å, 1 N at 1.48 Å
Se ×4; neighbours 1 Se at 2.36 Å, 1 Zn at 2.43 Å
Se ×4; neighbours 2 Se at 2.34–2.36 Å
Se ×4; neighbours 2 Se at 2.34–2.35 Å
Se ×4; neighbours 1 Se at 2.35 Å, 1 Zn at 2.41 Å
Se ×4; neighbours 1 Se at 2.36 Å, 1 Zn at 2.44 Å
Se ×4; neighbours 2 Se at 2.33–2.36 Å
Se ×4; neighbours 2 Se at 2.33 Å
Se ×4; neighbours 1 Se at 2.34 Å, 1 Zn at 2.41 Å
N ×4; neighbours 2 H at 1.02 Å, 1 C at 1.47 Å, 1 Zn at 2.05 Å
N ×4; neighbours 2 H at 1.02 Å, 1 C at 1.48 Å, 1 Zn at 2.07 Å
N ×4; neighbours 2 H at 1.02 Å, 1 C at 1.47 Å, 1 Zn at 2.07 Å
N ×4; neighbours 2 H at 1.02 Å, 1 C at 1.48 Å, 1 Zn at 2.05 Å
Volume 245.9 Å³ per formula unit, formation energy -110 kcal/mol

YLuIr8B8
Space group P-4m2 (No. 115), 18 atoms in the conventional cell
Cell: a = 5.349 Å, c = 7.385 Å
Y ×1; neighbours 12 Ir at 2.96–3.18 Å, 12 B at 3.05–3.10 Å
Lu ×1; neighbours 12 Ir at 2.93–3.17 Å, 12 B at 3.05–3.10 Å
B ×4; neighbours 1 B at 1.86 Å, 5 Ir at 2.20–2.22 Å, 2 Lu at 3.05 Å, 1 Y at 3.10 Å
B ×4; neighbours 1 B at 1.85 Å, 5 Ir at 2.20–2.25 Å, 2 Y at 3.05 Å, 1 Lu at 3.10 Å
Ir ×4; neighbours 5 B at 2.20–2.22 Å, 6 Ir at 2.67–3.10 Å, 1 Y at 2.96 Å, 2 Lu at 3.17 Å
Ir ×4; neighbours 5 B at 2.20–2.25 Å, 6 Ir at 2.66–3.10 Å, 1 Lu at 2.93 Å, 2 Y at 3.18 Å
Volume 211.3 Å³ per formula unit, formation energy -189 kcal/mol
Same arrangement of atoms: LuThRh8B8

Cs3Zr2I9
Space group P6_3/mmc (No. 194), 28 atoms in the conventional cell
Cell: a = 8.223 Å, c = 19.839 Å
Cs ×4; neighbours 12 I at 3.92–4.26 Å
Cs ×2; neighbours 12 I at 3.99–4.11 Å
Zr ×4; neighbours 6 I at 2.87–2.92 Å
I ×12; neighbours 1 Zr at 2.87 Å, 4 Cs at 3.92–4.13 Å
I ×6; neighbours 2 Zr at 2.92 Å, 4 Cs at 4.11–4.26 Å
Volume 580.8 Å³ per formula unit, formation energy -459 kcal/mol
Same arrangement of atoms: Cs3Mo2I9, Cs3Ti2Cl9

Li2SrGe
Space group R-3m (No. 166), 12 atoms in the conventional cell
Cell: a = 4.551 Å, c = 14.483 Å
Sr ×3; neighbours 8 Li at 2.95–3.23 Å, 6 Ge at 3.57 Å, 6 Sr at 4.55 Å
Li ×6; neighbours 3 Ge at 2.68 Å, 3 Li at 2.84 Å, 4 Sr at 2.95–3.23 Å
Ge ×3; neighbours 6 Li at 2.68 Å, 6 Sr at 3.57 Å
Volume 86.6 Å³ per formula unit, formation energy -38 kcal/mol

BBiTe
Space group Cm (No. 8), 6 atoms in the conventional cell
Cell: a = 6.995 Å, b = 3.688 Å, c = 6.513 Å, β = 118.71 °
Bi ×2; neighbours 3 B at 2.38–2.50 Å, 2 Te at 3.20–3.31 Å, 2 Bi at 3.69 Å
B ×2; neighbours 1 Te at 2.14 Å, 3 Bi at 2.38–2.50 Å
Te ×2; neighbours 1 B at 2.14 Å, 2 Bi at 3.20–3.31 Å
Volume 73.7 Å³ per formula unit, formation energy 41 kcal/mol

HgBrCl
Space group Pnma (No. 62), 12 atoms in the conventional cell
Cell: a = 13.281 Å, b = 6.368 Å, c = 4.100 Å
Hg ×4; neighbours 2 Cl at 2.29–3.16 Å, 4 Br at 2.42–3.37 Å
Br ×4; neighbours 4 Hg at 2.42–3.37 Å
Cl ×4; neighbours 2 Hg at 2.29–3.16 Å
Volume 86.7 Å³ per formula unit, formation energy -46 kcal/mol

Ag3TbH6C6N6O3
Space group P6_3/mcm (No. 193), 50 atoms in the conventional cell
Cell: a = 6.502 Å, c = 18.681 Å
Tb ×2; neighbours 3 O at 2.40 Å, 6 N at 2.51 Å
Ag ×6; neighbours 2 C at 2.06 Å, 4 Ag at 3.25 Å
H ×12; neighbours 1 O at 0.97 Å
C ×12; neighbours 1 N at 1.16 Å, 1 Ag at 2.06 Å
N ×12; neighbours 1 C at 1.16 Å, 1 Tb at 2.51 Å
O ×6; neighbours 2 H at 0.97 Å, 1 Tb at 2.40 Å
Volume 342.0 Å³ per formula unit, formation energy -213 kcal/mol
Same arrangement of atoms: LaAu3H6C6N6O3